Crystal structures (calculated, ±1.2 kcal/mol per atom)

Mn2SbN
Space group P4/nmm (No. 129), 8 atoms in the conventional cell, origin choice 2
Cell: a = 3.858 Å, c = 9.796 Å
Mn ×2 at 0.2500 0.2500 0.0331; neighbours 4 N at 1.96 Å, 1 Sb at 2.73 Å, 4 Mn at 2.80 Å
Mn ×2 at 0.2500 0.7500 0.5000; neighbours 4 Sb at 2.67 Å, 4 Mn at 2.73 Å
Sb ×2 at 0.2500 0.2500 0.3123; neighbours 5 Mn at 2.67–2.73 Å
N ×2 at 0.2500 0.7500 0.0000; neighbours 4 Mn at 1.96 Å
Volume 72.9 Å³ per formula unit, formation energy 2 kcal/mol

---

Ag6MgV2O8
Space group P1 (No. 1), 17 atoms in the conventional cell
Cell: a = 5.336 Å, b = 5.687 Å, c = 8.918 Å, α = 88.24 °, β = 87.79 °, γ = 69.63 °
Mg ×1 at 0.0014 0.5013 0.4998; neighbours 4 O at 2.04–2.10 Å
V ×1 at 0.7772 0.5569 0.2243; neighbours 4 O at 1.69–1.76 Å
V ×1 at 0.2242 0.4426 0.7757; neighbours 4 O at 1.69–1.76 Å
Ag ×1 at 0.3797 0.1858 0.1740; neighbours 4 O at 2.24–2.48 Å
Ag ×1 at 0.9792 0.0202 0.6474; neighbours 2 O at 2.41–2.49 Å, 1 Ag at 2.64 Å
Ag ×1 at 0.6206 0.8133 0.8264; neighbours 4 O at 2.24–2.47 Å
Ag ×1 at 0.0159 0.9826 0.3528; neighbours 2 O at 2.39–2.50 Å, 1 Ag at 2.64 Å
Ag ×1 at 0.0002 0.9998 0.9998; neighbours 4 O at 2.12–2.75 Å
Ag ×1 at 0.4964 0.9990 0.5003; neighbours 2 O at 2.27 Å
O ×1 at 0.2146 0.7309 0.8398; neighbours 1 V at 1.74 Å, 3 Ag at 2.12–2.41 Å
O ×1 at 0.9019 0.4572 0.7266; neighbours 1 V at 1.76 Å, 1 Mg at 2.10 Å, 2 Ag at 2.24–2.49 Å
O ×1 at 0.7860 0.2688 0.1599; neighbours 1 V at 1.74 Å, 3 Ag at 2.12–2.39 Å
O ×1 at 0.0994 0.5431 0.2728; neighbours 1 V at 1.76 Å, 1 Mg at 2.10 Å, 2 Ag at 2.24–2.50 Å
O ×1 at 0.6288 0.7952 0.1038; neighbours 1 V at 1.69 Å, 3 Ag at 2.25–2.75 Å
O ×1 at 0.3719 0.2044 0.8964; neighbours 1 V at 1.69 Å, 3 Ag at 2.25–2.75 Å
O ×1 at 0.6378 0.6097 0.4021; neighbours 1 V at 1.71 Å, 1 Mg at 2.04 Å, 1 Ag at 2.27 Å
O ×1 at 0.3647 0.3893 0.5982; neighbours 1 V at 1.71 Å, 1 Mg at 2.04 Å, 1 Ag at 2.27 Å
Volume 253.5 Å³ per formula unit, formation energy −481 kcal/mol

---

NaGa2Zr2P3S3O24
Space group P1 (No. 1), 105 atoms in the conventional cell
Cell: a = 8.495 Å, b = 8.511 Å, c = 22.185 Å, α = 89.95 °, β = 89.31 °, γ = 60.09 °
Na: neighbours 6 O at 2.30–2.93 Å
Zr: neighbours 6 O at 1.96–2.17 Å
Ga: neighbours 6 O at 1.84–2.20 Å
P: neighbours 4 O at 1.50–1.56 Å
S: neighbours 4 O at 1.44–1.49 Å
O: neighbours 0 to 1 P at 1.50–1.56 Å, 0 to 1 Zr at 1.96–2.17 Å, 0 to 1 S at 1.44–1.49 Å, 0 to 1 Ga at 1.84–2.20 Å, 0 to 1 Na at 2.30–2.93 Å
Volume 463.4 Å³ per formula unit, formation energy −1935 kcal/mol

---

MgFeVS4
Space group Imma (No. 74), 28 atoms in the conventional cell
Cell: a = 7.172 Å, b = 7.216 Å, c = 10.323 Å
Mg ×4 at 0.5000 0.2500 0.3762; neighbours 4 S at 2.40 Å
V ×4 at 0.2500 0.7500 0.2500; neighbours 6 S at 2.44 Å
Fe ×4 at 0.0000 0.5000 0.5000; neighbours 6 S at 2.45–2.48 Å
S ×8 at 0.5000 0.5204 0.2396; neighbours 1 Mg at 2.41 Å, 2 V at 2.44 Å, 1 Fe at 2.48 Å
S ×8 at 0.7695 0.7500 0.4861; neighbours 1 Mg at 2.40 Å, 1 V at 2.44 Å, 2 Fe at 2.45 Å
Volume 133.6 Å³ per formula unit, formation energy −156 kcal/mol